Polymorphs of W3O10 (calculated, machine-learned potential, ±7 meV/atom)

1) P1, 175.4 Å³ per formula unit, relative energy 0 meV/atom; a = 5.268 Å, b = 5.379 Å, c = 7.204 Å, α = 110.8 °, β = 110.6 °, γ = 92.5 °
   W: 6 O at 1.69–2.53 Å
   O: 1 to 2 W at 1.69–2.53 Å

2) Cm, 175.4 Å³ per formula unit, relative energy 0 meV/atom; a = 7.363 Å, b = 12.391 Å, c = 5.267 Å, β = 133.1 °
   W: 6 O at 1.69–2.53 Å
   O: 1 to 2 W at 1.69–2.53 Å

---

Polymorphs of W3Te2Se2S2 (±6 kJ/mol)

a) P3m1, 270.1 Å³ per formula unit, relative energy 2.8 kJ/mol; a = 3.307 Å, c = 28.509 Å
   Te: 3 W at 2.68 Å, 6 Te at 3.31 Å
   W: 0 to 6 Se at 2.53 Å, 0 to 6 Te at 2.68 Å, 0 to 6 W at 3.31 Å, 0 to 6 S at 2.44 Å
   Se: 3 W at 2.53 Å
   S: 3 W at 2.44 Å

b) P3m1, 279.4 Å³ per formula unit, relative energy 0.0 kJ/mol; a = 3.305 Å, c = 29.540 Å
   Te: 3 W at 2.69 Å, 6 Te at 3.30 Å
   W: 0 to 6 S at 2.44 Å, 0 to 6 Se at 2.53 Å, 0 to 6 Te at 2.69 Å, 0 to 6 W at 3.30 Å
   Se: 3 W at 2.53 Å
   S: 3 W at 2.44 Å

c) P3m1, 273.3 Å³ per formula unit, relative energy 2.2 kJ/mol; a = 3.305 Å, c = 28.891 Å
   Te: 3 W at 2.68 Å, 6 Te at 3.30 Å
   W: 0 to 6 S at 2.44 Å, 0 to 6 Te at 2.68 Å, 0 to 6 W at 3.30 Å, 0 to 6 Se at 2.53 Å
   Se: 3 W at 2.53 Å
   S: 3 W at 2.44 Å

---

Polymorphs of W5Ge3 (±5 kJ/mol)

A) I4cm, 122.6 Å³ per formula unit, energy above the lowest 112.7 kJ/mol; a = 6.329 Å, c = 12.238 Å
   Ge (0.639, 0.139, 0.005): 8 W at 2.47–2.72 Å, 1 Ge at 2.50 Å
   Ge (0.000, 0.000, 0.253): 10 W at 2.62–3.38 Å
   W (0.165, 0.665, 0.161): 5 Ge at 2.59–2.72 Å, 11 W at 2.77–3.88 Å
   W (0.347, 0.847, 0.344): 5 Ge at 2.65–2.70 Å, 11 W at 2.75–3.88 Å
   W (0.500, 0.500, 0.476): 6 Ge at 2.47–3.38 Å, 8 W at 2.89–3.27 Å

B) I4/mcm, 120.3 Å³ per formula unit, energy above the lowest 0.0 kJ/mol; a = 9.788 Å, c = 5.023 Å
   Ge (0.669, 0.169, 0.000): 10 W at 2.57–2.86 Å
   Ge (0.000, 0.000, 0.750): 2 Ge at 2.51 Å, 8 W at 2.67 Å
   W (0.229, 0.075, 0.000): 6 Ge at 2.57–2.86 Å, 9 W at 2.71–3.34 Å
   W (0.500, 0.000, 0.750): 10 W at 2.51–3.02 Å, 4 Ge at 2.66 Å